Crystal structures (calculated, machine-learned potential, ±4 kJ/mol per atom)

### Fe2TiSe4
Space group C2/m (No. 12), 14 atoms in the conventional cell
Cell: a = 13.793 Å, b = 3.625 Å, c = 6.699 Å, β = 118.30 °
Ti ×2 at 0.5000 0.0000 0.5000; neighbours 6 Se at 2.59–2.67 Å
Fe ×4 at 0.1871 0.0000 0.5361; neighbours 4 Se at 2.33–2.41 Å
Se ×4 at 0.3852 0.0000 0.7285; neighbours 3 Fe at 2.40 Å, 1 Ti at 2.67 Å
Se ×4 at 0.6166 0.5000 0.7900; neighbours 1 Fe at 2.33 Å, 2 Ti at 2.59 Å
Volume 147.5 Å³ per formula unit, formation energy -445 kJ/mol

### TlFe2Se2
Space group I4/mmm (No. 139), 10 atoms in the conventional cell
Cell: a = 3.758 Å, c = 14.603 Å
Tl ×2 at 0.0000 0.0000 0.0000; neighbours 8 Se at 3.34 Å
Fe ×4 at 0.5000 0.0000 0.7500; neighbours 4 Se at 2.49 Å, 4 Fe at 2.66 Å
Se ×4 at 0.0000 0.0000 0.6384; neighbours 4 Fe at 2.49 Å, 4 Tl at 3.34 Å
Volume 103.1 Å³ per formula unit, formation energy -138 kJ/mol

### Tl2FeSe2
Space group P-4m2 (No. 115), 5 atoms in the conventional cell
Cell: a = 3.948 Å, c = 8.362 Å
Tl ×2 at 0.5000 0.0000 0.1517; neighbours 4 Se at 3.14 Å
Fe ×1 at 0.5000 0.5000 0.5000; neighbours 4 Se at 2.46 Å
Se ×2 at 0.0000 0.5000 0.3244; neighbours 2 Fe at 2.46 Å, 4 Tl at 3.14 Å
Volume 130.4 Å³ per formula unit, formation energy -125 kJ/mol

### TlFeSe2
Space group C2/m (No. 12), 16 atoms in the conventional cell
Cell: a = 11.904 Å, b = 5.500 Å, c = 7.054 Å, β = 119.20 °
Tl ×4 at 0.6722 0.5000 0.6278; neighbours 6 Se at 3.16–3.44 Å
Fe ×4 at 0.5000 0.7486 0.0000; neighbours 4 Se at 2.36 Å
Se ×4 at 0.9558 0.5000 0.7012; neighbours 2 Fe at 2.36 Å, 3 Tl at 3.16–3.44 Å
Se ×4 at 0.8199 0.0000 0.9115; neighbours 2 Fe at 2.36 Å, 3 Tl at 3.20–3.35 Å
Volume 100.8 Å³ per formula unit, formation energy -142 kJ/mol

### FeU8Se17
Space group C2/m (No. 12), 52 atoms in the conventional cell
Cell: a = 13.870 Å, b = 8.746 Å, c = 10.887 Å, β = 101.69 °
U ×8 at 0.4399 0.2566 0.2967; neighbours 8 Se at 2.87–3.06 Å
U ×4 at 0.7974 0.0000 0.5431; neighbours 8 Se at 2.86–2.94 Å
U ×4 at 0.3184 0.0000 0.9819; neighbours 8 Se at 2.81–3.11 Å
Fe ×2 at 0.0000 0.0000 0.0000; neighbours 6 Se at 2.46–2.57 Å
Se ×8 at 0.3730 0.1937 0.5339; neighbours 4 U at 2.89–2.97 Å
Se ×8 at 0.3650 0.3098 0.0296; neighbours 1 Fe at 2.57 Å, 3 U at 2.81–3.02 Å
Se ×4 at 0.7880 0.0000 0.2782; neighbours 4 U at 2.86–2.97 Å
Se ×4 at 0.9422 0.0000 0.7713; neighbours 1 Fe at 2.46 Å, 3 U at 2.86 Å
Se ×4 at 0.6988 0.0000 0.7544; neighbours 4 U at 2.90–2.93 Å
Se ×4 at 0.4798 0.0000 0.8319; neighbours 4 U at 2.98–3.11 Å
Se ×2 at 0.0000 0.0000 0.5000; neighbours 6 U at 2.94–3.06 Å
Volume 646.6 Å³ per formula unit, formation energy -3719 kJ/mol

### Fe2VSe4
Space group Cm (No. 8), 14 atoms in the conventional cell
Cell: a = 11.873 Å, b = 5.257 Å, c = 5.228 Å, β = 113.66 °
V ×2 at 0.6732 0.0000 0.6573; neighbours 6 Se at 2.52–2.67 Å, 2 Fe at 2.57 Å
Fe ×4 at 0.3156 0.2445 0.0839; neighbours 4 Se at 2.33–2.45 Å, 1 V at 2.57 Å, 1 Fe at 2.57 Å
Se ×2 at 0.4101 0.5000 0.8626; neighbours 2 Fe at 2.33 Å, 1 V at 2.58 Å
Se ×2 at 0.4421 0.0000 0.4667; neighbours 2 Fe at 2.35 Å, 1 V at 2.52 Å
Se ×2 at 0.6667 0.0000 0.1613; neighbours 2 Fe at 2.38 Å, 2 V at 2.56–2.67 Å
Se ×2 at 0.6762 0.5000 0.6842; neighbours 2 Fe at 2.45 Å, 2 V at 2.63 Å
Volume 149.4 Å³ per formula unit, formation energy -230 kJ/mol